# Relaxed crystal structures (calculated, machine-learned potential, ±1.2 kcal/mol per atom)

Mg6AlCO8
Space group Amm2 (No. 38), 32 atoms in the conventional cell
Cell: a = 8.808 Å, b = 5.818 Å, c = 5.701 Å
Mg ×2 at 0.0000 0.0000 0.4899
Mg ×2 at 0.5000 0.0000 0.4883
Mg ×8 at 0.7395 0.7471 0.7384
Al ×2 at 0.0000 0.0000 0.9891
C ×2 at 0.5000 0.0000 0.9937
O ×4 at 0.7979 0.0000 0.9853
O ×4 at 0.7418 0.0000 0.4909
O ×4 at 0.0000 0.7480 0.7375
O ×4 at 0.5000 0.3111 0.3316
Volume 146.1 Å³ per formula unit, formation energy −956 kcal/mol

Mg14AlCO16
Space group Pmm2 (No. 25), 32 atoms in the conventional cell
Cell: a = 8.392 Å, b = 8.573 Å, c = 4.108 Å
Mg ×1 at 0.0000 0.5000 0.9959
Mg ×1 at 0.0000 0.0000 0.9982
Mg ×2 at 0.5000 0.7488 0.4922
Mg ×2 at 0.0000 0.7517 0.4963
Mg ×2 at 0.7507 0.5000 0.4956
Mg ×2 at 0.7532 0.0000 0.4979
Mg ×4 at 0.7451 0.7563 0.9962
Al ×1 at 0.5000 0.5000 0.9949
C ×1 at 0.5000 0.0000 0.9734
O ×2 at 0.7410 0.5000 0.9954
O ×2 at 0.7661 0.0000 0.0002
O ×4 at 0.7459 0.7528 0.4957
O ×1 at 0.5000 0.5000 0.4925
O ×1 at 0.5000 0.0000 0.6505
O ×1 at 0.0000 0.5000 0.4959
O ×1 at 0.0000 0.0000 0.4986
O ×2 at 0.5000 0.7065 0.9924
O ×2 at 0.0000 0.7441 0.9962
Volume 295.5 Å³ per formula unit, formation energy −2097 kcal/mol

Mn3AlC
Space group Pm-3m (No. 221), 5 atoms in the conventional cell
Cell: a = 3.831 Å
Mn ×3 at 0.0000 0.5000 0.5000
Al ×1 at 0.0000 0.0000 0.0000
C ×1 at 0.5000 0.5000 0.5000
Volume 56.2 Å³ per formula unit, formation energy −19 kcal/mol
Same arrangement of atoms: Ni3GaC, La3InB, Gd3TlC, Mn3SnN

---

# Relaxed crystal structures (±0.05 eV/atom)

Mo3Al2C
Space group P4_132 (No. 213), 24 atoms in the conventional cell
Cell: a = 6.841 Å
Al ×8 at 0.5668 0.4332 0.9332; neighbours 3 Al at 2.55 Å, 9 Mo at 2.82–2.91 Å
Mo ×12 at 0.6250 0.2982 0.5482; neighbours 2 C at 2.15 Å, 6 Al at 2.82–2.91 Å, 8 Mo at 2.86–3.55 Å
C ×4 at 0.8750 0.1250 0.6250; neighbours 6 Mo at 2.15 Å
Volume 80.1 Å³ per formula unit, formation energy −0.179 eV/atom
Same arrangement of atoms: Mo3Re2C, W3Re2C, Ta3Al2C, Nb3Al2C

---

AlC3N3
Space group R3m (No. 160), 21 atoms in the conventional cell
Cell: a = 7.346 Å, c = 9.008 Å
Al ×3 at 0.0000 0.0000 0.9964; neighbours 3 N at 1.96 Å
C ×9 at 0.2002 0.4004 0.7968; neighbours 1 N at 1.16 Å
N ×9 at 0.1260 0.2520 0.8711; neighbours 1 C at 1.16 Å, 1 Al at 1.96 Å
Volume 140.3 Å³ per formula unit, formation energy −0.069 eV/atom

---

Al8C3N4
Space group R-3m (No. 166), 45 atoms in the conventional cell
Cell: a = 3.207 Å, c = 55.331 Å
Al ×6 at 0.6667 0.3333 0.6489; neighbours 1 N at 1.83 Å, 3 C at 2.10 Å
Al ×6 at 0.3333 0.6667 0.6038; neighbours 4 N at 1.83–1.97 Å
Al ×6 at 0.6667 0.3333 0.5583; neighbours 1 C at 1.94 Å, 3 N at 1.98 Å, 3 Al at 2.96 Å
Al ×6 at 0.3333 0.6667 0.5166; neighbours 4 C at 1.89–2.21 Å, 6 Al at 2.61–2.96 Å
C ×3 at 0.3333 0.6667 0.6667; neighbours 6 Al at 2.10 Å
C ×6 at 0.6667 0.3333 0.5233; neighbours 5 Al at 1.89–2.21 Å
N ×6 at 0.6667 0.3333 0.6159; neighbours 4 Al at 1.83–1.97 Å
N ×6 at 0.3333 0.6667 0.5708; neighbours 4 Al at 1.83–1.98 Å
Volume 164.2 Å³ per formula unit, formation energy −0.877 eV/atom

---

Al6C3N2
Space group R-3m (No. 166), 33 atoms in the conventional cell
Cell: a = 3.249 Å, c = 40.200 Å
Al ×6 at 0.0000 0.0000 0.3087; neighbours 1 N at 1.81 Å, 3 C at 2.12 Å
Al ×6 at 0.6667 0.3333 0.2460; neighbours 1 C at 1.91 Å, 3 N at 2.01 Å, 3 Al at 2.95 Å
Al ×6 at 0.0000 0.0000 0.1894; neighbours 4 C at 1.91–2.19 Å, 6 Al at 2.62–2.95 Å
C ×3 at 0.0000 0.0000 0.0000; neighbours 6 Al at 2.12 Å
C ×6 at 0.0000 0.0000 0.1349; neighbours 5 Al at 1.91–2.19 Å
N ×6 at 0.6667 0.3333 0.0697; neighbours 4 Al at 1.81–2.01 Å
Volume 122.5 Å³ per formula unit, formation energy −0.666 eV/atom